## Crystal structure (computed, from a machine-learned potential, ±0.03 eV/atom)

### KLiBeF4
Space group P6_3 (No. 173), 14 atoms in the conventional cell
Cell: a = 5.000 Å, c = 8.549 Å
K ×2 at 0.0000 0.0000 0.9980; neighbours 9 F at 2.76–2.89 Å
Li ×2 at 0.3333 0.6667 0.8032; neighbours 4 F at 1.81 Å
Be ×2 at 0.6667 0.3333 0.6957; neighbours 4 F at 1.54 Å
F ×6 at 0.6653 0.0394 0.7514; neighbours 1 Be at 1.54 Å, 1 Li at 1.83 Å, 2 K at 2.76–2.80 Å
F ×2 at 0.6667 0.3333 0.5149; neighbours 1 Be at 1.55 Å, 1 Li at 1.81 Å, 3 K at 2.89 Å
Volume 92.5 Å³ per formula unit, formation energy -3.383 eV/atom
Same arrangement of atoms: RbLiCrO4, LiSrPO4, KLiSO4, KAlSiO4